Crystal structures (computed, machine-learned potential, ±0.05 eV per atom)

### Mn3AsN
Space group Imm2 (No. 44), 10 atoms in the conventional cell
Cell: a = 3.348 Å, b = 3.943 Å, c = 10.854 Å
Mn ×2 at 0.0000 0.0000 0.4659; neighbours 2 N at 2.03 Å, 2 As at 2.61 Å
Mn ×2 at 0.5000 0.0000 0.1684; neighbours 1 N at 2.09 Å, 4 As at 2.59 Å, 2 Mn at 2.82 Å
Mn ×2 at 0.5000 0.5000 0.3542; neighbours 2 N at 1.97 Å, 2 As at 2.77 Å, 2 Mn at 2.82 Å
As ×2 at 0.0000 0.5000 0.1507; neighbours 8 Mn at 2.59–2.77 Å
N ×2 at 0.5000 0.0000 0.3607; neighbours 5 Mn at 1.97–2.09 Å
Volume 71.6 Å³ per formula unit, formation energy -1.07 eV per formula unit

### RbMg6SbO8
Space group P1 (No. 1), 16 atoms in the conventional cell
Cell: a = 4.134 Å, b = 4.134 Å, c = 11.601 Å, α = 91.52 °, β = 90.83 °, γ = 90.01 °
Rb ×1 at 0.9834 0.9695 0.9435; neighbours 5 O at 2.85–3.14 Å, 4 Sb at 3.35 Å
Mg ×1 at 0.0040 0.0074 0.4768; neighbours 6 O at 1.94–2.29 Å
Mg ×1 at 0.5044 0.5080 0.4811; neighbours 6 O at 2.07–2.39 Å
Mg ×1 at 0.4963 0.9934 0.2868; neighbours 6 O at 2.01–2.28 Å
Mg ×1 at 0.5109 0.0217 0.6594; neighbours 5 O at 2.04–2.08 Å
Mg ×1 at 0.9964 0.4932 0.2868; neighbours 6 O at 2.01–2.27 Å
Mg ×1 at 0.0118 0.5201 0.6592; neighbours 5 O at 2.04–2.08 Å
Sb ×1 at 0.4885 0.4789 0.0862; neighbours 5 O at 2.09–2.19 Å, 4 Rb at 3.35 Å
O ×1 at 0.9972 0.9949 0.3094; neighbours 5 Mg at 1.94–2.08 Å
O ×1 at 0.0118 0.0216 0.6746; neighbours 5 Mg at 2.07–2.29 Å, 1 Rb at 3.14 Å
O ×1 at 0.4959 0.4924 0.2752; neighbours 5 Mg at 2.07–2.39 Å, 1 Sb at 2.19 Å
O ×1 at 0.5121 0.5223 0.6673; neighbours 5 Mg at 2.07–2.16 Å
O ×1 at 0.4893 0.9802 0.1138; neighbours 1 Mg at 2.01 Å, 2 Sb at 2.09 Å, 2 Rb at 2.86 Å
O ×1 at 0.5043 0.0082 0.4831; neighbours 6 Mg at 2.04–2.28 Å
O ×1 at 0.9893 0.4803 0.1138; neighbours 1 Mg at 2.01 Å, 2 Sb at 2.09 Å, 2 Rb at 2.85 Å
O ×1 at 0.0045 0.5079 0.4830; neighbours 6 Mg at 2.04–2.27 Å
Volume 198.2 Å³ per formula unit, formation energy -41.46 eV per formula unit

---

Crystal structure (±1.2 kcal/mol per atom)

Na2ZnH16P4O20
Space group P2_1/c (No. 14), 86 atoms in the conventional cell
Cell: a = 7.218 Å, b = 10.875 Å, c = 11.685 Å, β = 114.62 °
Na ×4 at 0.2174 0.1718 0.9552
Zn ×2 at 0.5000 0.5000 0.0000
P ×4 at 0.6654 0.2424 0.9159
P ×4 at 0.0485 0.4589 0.7772
H ×4 at 0.5325 0.0086 0.8758
H ×4 at 0.8886 0.1124 0.0404
H ×4 at 0.0937 0.5800 0.9307
H ×4 at 0.8814 0.2946 0.7823
H ×4 at 0.4638 0.3392 0.1559
H ×4 at 0.2580 0.4094 0.1072
H ×4 at 0.5637 0.1627 0.2296
H ×4 at 0.3537 0.0401 0.2039
O ×4 at 0.4983 0.1612 0.9134
O ×4 at 0.6483 0.2631 0.7760
O ×4 at 0.8786 0.1772 0.9763
O ×4 at 0.6821 0.3675 0.9757
O ×4 at 0.9751 0.5374 0.8647
O ×4 at 0.9143 0.4865 0.6429
O ×4 at 0.0235 0.3191 0.8056
O ×4 at 0.2742 0.4779 0.8199
O ×4 at 0.3547 0.3712 0.0799
O ×4 at 0.4171 0.0666 0.1481
Volume 416.9 Å³ per formula unit, formation energy -1713 kcal/mol